Ternary chlorides from TlCl3 and chlorides of the alkali metals (calculated, from a machine-learned potential, ±0.07 eV)

| element | reaction | energy per formula unit of product (eV) | change in volume (%) |
| --- | --- | --- | --- |
| K | 3 KCl + TlCl3 = K3TlCl6 | 0.49 | 10.0 |
| Rb | 3 RbCl + TlCl3 = Rb3TlCl6 | −0.76 | −4.6 |
| Cs | 3 CsCl + TlCl3 = Cs3TlCl6 | −0.17 | 19.8 |

Lowest-energy products of mixtures of solids, 0 K

LuCl3 + ThCl4: no products of lower energy found

ErCl3 + SiCl4: no products of lower energy found

HCl + PmCl3: no products of lower energy found

AcCl3 + FeCl3: no products of lower energy found

Ternary chlorides from CaCl2 and chlorides of the alkali metals (±0.8 kcal/mol)

element: K, Rb, Cs
reaction: KCl + CaCl2 → KCaCl3, RbCl + CaCl2 → RbCaCl3, CsCl + CaCl2 → CsCaCl3
energy per formula unit of product (kcal/mol): -3, -5, -8

Ternary chlorides from TeCl4 and chlorides of the 5d metals (±40 kJ/mol)

element: Hf, Re, Os
reaction: HfCl4 + 2 TeCl4 → HfTe2Cl12, ReCl4 + 2 TeCl4 → ReTe2Cl12, OsCl4 + 2 TeCl4 → OsTe2Cl12
reaction energy per formula unit formed (kJ/mol): 62, -38, -21

Ternary chlorides from CdCl2 and chlorides of the alkali metals (±4 kJ/mol)

| element | reaction | reaction energy per formula unit formed (kJ/mol) |
| --- | --- | --- |
| K | KCl + CdCl2 → KCdCl3 | -19 |
| Rb | RbCl + CdCl2 → RbCdCl3 | -27 |
| Cs | CsCl + CdCl2 → CsCdCl3 | -34 |

Ternary chlorides from MgCl2 and chlorides of the alkali metals (±5 kJ/mol)

- Li: reaction 2 LiCl + MgCl2 ⟶ Li2MgCl4, reaction energy per formula unit formed -4 kJ/mol
- Na: reaction 2 NaCl + MgCl2 ⟶ Na2MgCl4, reaction energy per formula unit formed 2 kJ/mol
- K: reaction 2 KCl + MgCl2 ⟶ K2MgCl4, reaction energy per formula unit formed -9 kJ/mol
- Rb: reaction 2 RbCl + MgCl2 ⟶ Rb2MgCl4, reaction energy per formula unit formed -32 kJ/mol
- Cs: reaction 2 CsCl + MgCl2 ⟶ Cs2MgCl4, reaction energy per formula unit formed -27 kJ/mol

Ternary chlorides from CdCl2 and chlorides of the alkali metals

| element | reaction | reaction energy per formula unit formed (kJ/mol) |
| --- | --- | --- |
| Li | 2 LiCl + CdCl2 ⟶ Li2CdCl4 | 2 |
| Na | 2 NaCl + CdCl2 ⟶ Na2CdCl4 | 1 |
| Rb | 2 RbCl + CdCl2 ⟶ Rb2CdCl4 | -21 |

Ternary chlorides from CsCl and chlorides of the alkaline earth metals (±0.05 eV)

Be: reaction BeCl2 + 2 CsCl ⟶ Cs2BeCl4; reaction energy per formula unit formed -0.86 eV. Mg: reaction MgCl2 + 2 CsCl ⟶ Cs2MgCl4; reaction energy per formula unit formed -0.28 eV. Ca: reaction CaCl2 + 2 CsCl ⟶ Cs2CaCl4; reaction energy per formula unit formed -0.37 eV. Ba: reaction BaCl2 + 2 CsCl ⟶ Cs2BaCl4; reaction energy per formula unit formed 0.16 eV.

Ternary chlorides from CsCl and chlorides of group 14 (±0.07 eV)

element: Ge, Sn, Pb
reaction: GeCl4 + 2 CsCl ⟶ Cs2GeCl6, SnCl4 + 2 CsCl ⟶ Cs2SnCl6, PbCl4 + 2 CsCl ⟶ Cs2PbCl6
reaction energy per formula unit formed (eV): −0.40, −1.51, −1.37